Lowest-energy products of mixtures of solids, 0 K (computed, from a machine-learned potential)

2 TmCl3 + CsCl → CsTm2Cl7
Formation energies (kJ/mol): TmCl3 −1003; CsCl −444; CsTm2Cl7 −2522.
ΔE = 1×(−2522) − 2×(−1003) − 1×(−444) = −72 ± 7 kJ/mol

WF6 + ErF3: no products of lower energy found

TmCl3 + SnCl2: no products of lower energy found
3 Hg2I2 + 2 Dy ⟶ 6 Hg + 2 DyI3   -197 ± 6 kcal/mol
CeS2 + US3: no products of lower energy found
TiCl4 + Re: no products of lower energy found

Polymorphs of TmClO (±1.9 kJ/mol)

1) R-3m, 56.0 Å³ per formula unit, energy above the lowest 0.0 kJ/mol
   Tm: 4 O at 2.23–2.25 Å, 3 Cl at 2.75 Å
   Cl: 3 Tm at 2.75 Å
   O: 4 Tm at 2.23–2.25 Å
2) P4/nmm, 48.1 Å³ per formula unit, energy above the lowest 8.8 kJ/mol
   Tm: 4 O at 2.21 Å, 6 Cl at 3.01–3.54 Å
   Cl: 6 Tm at 3.01–3.54 Å
   O: 4 Tm at 2.21 Å
3) Pmmn, 63.5 Å³ per formula unit, energy above the lowest 18.9 kJ/mol
   Tm: 4 O at 2.20–2.27 Å, 2 Cl at 2.63 Å
   Cl: 2 Tm at 2.63 Å
   O: 4 Tm at 2.20–2.27 Å

Lowest-energy products of mixtures of solids, 0 K

TmCl3 + SrCl2: no products of lower energy found
LuCl3 + Au: no products of lower energy found

Coordination of Tm by Cl alone, 43 crystal sites

- 6: share 74%
- 7: share 19%
- 8: share 7%

J2LiTmCl6, J = K, Rb and Cs, space group Fm-3m (No. 225) (±0.03 eV per atom)

compound	a (Å)	volume per formula unit (Å³)	J–Cl distance (Å)	formation energy (eV per formula unit)
K2LiTmCl6	10.117	258.9	3.58	-23.95
Rb2LiTmCl6	10.182	263.9	3.60	-24.41
Cs2LiTmCl6	10.314	274.3	3.65	-24.92

Lowest-energy products of mixtures of solids, 0 K

TmCl3 + DyCl3: no products of lower energy found
CeCl3 + Pr: no products of lower energy found
CCl3 + TaCl5: no products of lower energy found
HfBr4 + PBr5: no products of lower energy found

TmCl3 + Ru: no products of lower energy found
WTe2 + RuTe2: no products of lower energy found
6 SrO + 5 Sb2O3 -> 4 Sb + 3 Sr2Sb2O7   -628 ± 70 kJ/mol
SiSe2 + Ce2Se3: no products of lower energy found
SrO + 3 PdO -> SrPd3O4   -83 ± 13 kJ/mol
SnF4 + CrF3: no products of lower energy found

Polymorphs of K3TmCl6 (±6 kJ/mol)

A) P2_1/c, 286.4 Å³ per formula unit, relative energy 0.0 kJ/mol
   K: 8 Cl at 2.96–3.94 Å
   Tm: 6 Cl at 2.57–2.64 Å
   Cl: 1 Tm at 2.57–2.64 Å, 4 K at 2.96–3.94 Å

B) Fm-3m, 326.2 Å³ per formula unit, relative energy 92.0 kJ/mol
   K: 6 to 12 Cl at 2.89–3.87 Å
   Tm: 6 Cl at 2.57 Å
   Cl: 1 Tm at 2.57 Å, 5 K at 2.89–3.87 Å

Lowest-energy products of mixtures of solids, 0 K

3 TmCl3 + Pr → PrCl3 + 3 TmCl2   -209 ± 20 kJ/mol
13 Ca3N2 + 39 Be → 25 Ca + CaBe13 + 13 CaBe2N2   -2653 ± 300 kJ/mol
PtTe2 + 7 Cu → PtCu3 + 2 Cu2Te   -27 ± 40 kJ/mol
Cs2S + U: no products of lower energy found
Li2O + K: no products of lower energy found
RuSe2 + Er2Se3: no products of lower energy found
ErCl3 + CoCl2: no products of lower energy found
B2S3 + PtS2: no products of lower energy found